## Lowest-energy products of mixtures of solids, 0 K (computed)

SmBr3 + SbBr3: no products of lower energy found
SiS2 + Ga2S3: no products of lower energy found
CeF3 + Xe: no products of lower energy found
3 Hg2Br2 + 2 RuBr3 = 2 Ru + 6 HgBr2   -128 ± 40 kJ/mol
RuF3 + TiF4: no products of lower energy found
10 WO3 + 12 Np = 7 W + 12 NpO2 + 3 WO2   -6043 ± 80 kJ/mol
4 RhCl3 + 3 Hf = 4 Rh + 3 HfCl4   -1773 ± 40 kJ/mol
B2S3 + 4 Rh = 2 RhB + Rh2S3   -144 ± 30 kJ/mol
Nd2O3 + Er2O3: no products of lower energy found
Lu2O3 + Sm2O3: no products of lower energy found

## Coordination of Sm by Br alone, 36 crystal sites

neighbours,share
8,44%
6,28%
7,28%

## Lowest-energy products of mixtures of solids, 0 K

SmBr3 + CuBr2: no products of lower energy found

2 AsF5 + CaF2 → CaAs2F12
Formation energies (kJ/mol): AsF5 -1276; CaF2 -1233; CaAs2F12 -3842.
ΔE = 1×(-3842) − 2×(-1276) − 1×(-1233) = -57 ± 10 kJ/mol

GeBr4 + ScBr3: no products of lower energy found

HoI3 + 3 Rb → Ho + 3 RbI
Formation energies (kJ/mol): HoI3 -580.9; Rb 0.0; Ho 0.0; RbI -333.5.
ΔE = 1×(0.0) + 3×(-333.5) − 1×(-580.9) − 3×(0.0) ≈ -420 ± 13 kJ/mol

TiSe2 + 2 Mg → Ti + 2 MgSe
Formation energies (kJ/mol): TiSe2 -356; Mg 0; Ti 0; MgSe -294.
ΔE = 1×(0) + 2×(-294) − 1×(-356) − 2×(0) = -232 ± 18 kJ/mol

Sb2O3 + 2 Al → 2 Sb + Al2O3
Formation energies (kJ/mol): Sb2O3 -715; Al 0; Sb 0; Al2O3 -1685.
ΔE = 2×(0) + 1×(-1685) − 1×(-715) − 2×(0) = -970 ± 13 kJ/mol

5 RuCl3 + 3 Nb → 5 Ru + 3 NbCl5
Formation energies (kJ/mol): RuCl3 -257; Nb 0; Ru 0; NbCl5 -810.
ΔE = 5×(0) + 3×(-810) − 5×(-257) − 3×(0) = -1145 ± 40 kJ/mol

Li2O + CeO2: no products of lower energy found

Rb2Te + Y: no products of lower energy found

2 ZrS2 + 6 K → 3 K2S + Zr2S
Formation energies (kJ/mol): ZrS2 -504.4; K 0.0; K2S -362.9; Zr2S -368.3.
ΔE = 3×(-362.9) + 1×(-368.3) − 2×(-504.4) − 6×(0.0) ≈ -448 ± 40 kJ/mol

SmBr3 + LaBr3: no products of lower energy found
3 SnBr2 + 2 La → 3 Sn + 2 LaBr3   -250 ± 5 kcal/mol
2 SnSe2 + 2 Ti → Sn + SnSe + Ti2Se3   -117 ± 7 kcal/mol
BiCl3 + Au: no products of lower energy found
HgI2 + NdI3: no products of lower energy found
Er2O3 + Ce: no products of lower energy found
NdI3 + NiI2: no products of lower energy found
LaI3 + Ag: no products of lower energy found
2 UF6 + 4 GeF2 → Ge3F8 + GeF4 + 2 UF4   -152 ± 4 kcal/mol
GaI3 + AlI3: no products of lower energy found

SmBr3 + Os: no products of lower energy found
9 GeS2 + 18 Cu -> Ge + 2 Cu3Ge + 6 Cu2GeS3   -119 ± 30 kcal/mol

12 SmBr3 + 5 Sc -> 5 ScBr2 + 2 Sm6Br13   -900 ± 80 kJ/mol
B2O3 + Rh: no products of lower energy found
CrTe3 + 2 Er -> Cr + Er2Te3   -708 ± 20 kJ/mol
Ag2O + 2 Rb -> 2 Ag + Rb2O   -289 ± 10 kJ/mol
ZrS2 + Ag: no products of lower energy found
Si3N4 + GdN: no products of lower energy found
Sc2S3 + Cr2S3: no products of lower energy found
3 Ag2Te + 2 Gd -> 6 Ag + Gd2Te3   -692 ± 40 kJ/mol

## Bond lengths by coordination number

bond: Sm–Br, Sm–Br, Sm–Br
neighbours: 6, 7, 8
average length, median (Å): 3.02, 3.08, 3.15
average length, middle 80% (Å): 2.83–3.16, 2.92–3.10, 2.98–3.19
crystals: 6, 8, 9
example: SmBr, Sm6Br13, Sm5Br11

## Lowest-energy products of mixtures of solids, 0 K

SmBr3 + BiBr3: no products of lower energy found
OsBr4 + 2 Be ⟶ Os + 2 BeBr2   -155 ± 3 kcal/mol
YCl3 + In: no products of lower energy found
3 Re2O7 + Er2O3 ⟶ 2 ErRe3O12   -44 ± 12 kcal/mol

SmBr3 + AuBr3: no products of lower energy found
Tm2S3 + Dy2S3: no products of lower energy found
NiF2 + 2 K -> Ni + 2 KF   -114 ± 2 kcal/mol
MgF2 + Sn: no products of lower energy found

## Crystal structure (±5 kJ/mol per atom)

Sm2Fe17C
Space group C2/m (No. 12), 40 atoms in the conventional cell
Cell: a = 9.659 Å, b = 8.607 Å, c = 6.454 Å, β = 98.71 °
Sm ×4 at 0.3390 0.0000 0.6514
Fe ×4 at 0.6570 0.0000 0.8510
Fe ×8 at 0.4036 0.2531 0.3448
Fe ×4 at 0.0962 0.0000 0.9028
Fe ×2 at 0.0000 0.0000 0.5000
Fe ×4 at 0.2500 0.7500 0.0000
Fe ×4 at 0.5000 0.2163 0.0000
Fe ×8 at 0.6441 0.6441 0.2887
C ×2 at 0.5000 0.0000 0.0000
Volume 265.2 Å³ per formula unit, formation energy 3 kJ/mol